Crystal structures (computed, ±1.2 kcal/mol per atom)

### V2MnFe
Space group Imm2 (No. 44), 8 atoms in the conventional cell
Cell: a = 2.914 Å, b = 4.047 Å, c = 8.244 Å
Mn ×2 at 0.0000 0.0000 0.6289
V ×2 at 0.5000 0.5000 0.6258
V ×2 at 0.0000 0.5000 0.3716
Fe ×2 at 0.5000 0.0000 0.3738
Volume 48.6 Å³ per formula unit, formation energy -7 kcal/mol

### Li2H27P7N9
Space group P-1 (No. 2), 90 atoms in the conventional cell
Cell: a = 9.169 Å, b = 9.494 Å, c = 13.286 Å, α = 99.13 °, β = 91.21 °, γ = 118.37 °
Li ×2 at 0.6649 0.8561 0.0784
Li ×2 at 0.0994 0.7194 0.3732
P ×2 at 0.3480 0.2032 0.3819
P ×2 at 0.3723 0.4395 0.4582
P ×2 at 0.5621 0.2688 0.2974
P ×2 at 0.1466 0.1545 0.2691
P ×2 at 0.4409 0.5740 0.3324
P ×2 at 0.5442 0.4446 0.2250
P ×2 at 0.2704 0.3701 0.2051
H ×2 at 0.3365 0.6872 0.0300
H ×2 at 0.4341 0.6049 0.9663
H ×2 at 0.3913 0.5729 0.0817
H ×2 at 0.6412 0.8845 0.2737
H ×2 at 0.8162 0.0362 0.2533
H ×2 at 0.6429 0.0452 0.2431
H ×2 at 0.7917 0.6813 0.1236
H ×2 at 0.8683 0.7371 0.0173
H ×2 at 0.9462 0.8662 0.1276
H ×2 at 0.7676 0.1154 0.9913
H ×2 at 0.7518 0.9599 0.9078
H ×2 at 0.5878 0.9736 0.9309
H ×2 at 0.3037 0.7367 0.2419
H ×2 at 0.1563 0.7427 0.1751
H ×2 at 0.2933 0.9059 0.2522
H ×2 at 0.0504 0.4524 0.4355
H ×2 at 0.8762 0.4209 0.3749
H ×2 at 0.0236 0.4108 0.3130
H ×2 at 0.9625 0.9031 0.3610
H ×2 at 0.8108 0.7149 0.3457
H ×2 at 0.8994 0.8145 0.4594
H ×2 at 0.3637 0.8259 0.5095
H ×2 at 0.3251 0.9716 0.4880
H ×2 at 0.2235 0.8539 0.5673
H ×2 at 0.8152 0.3479 0.1382
H ×2 at 0.0015 0.3773 0.1186
H ×2 at 0.9327 0.4895 0.0774
N ×2 at 0.4302 0.6600 0.0378
N ×2 at 0.6921 0.9688 0.2282
N ×2 at 0.8390 0.7759 0.0856
N ×2 at 0.6968 0.9928 0.9662
N ×2 at 0.2236 0.7827 0.2450
N ×2 at 0.0025 0.4751 0.3743
N ×2 at 0.9235 0.7960 0.3856
N ×2 at 0.2716 0.8545 0.4992
N ×2 at 0.8984 0.3736 0.0852
Volume 499.3 Å³ per formula unit, formation energy -347 kcal/mol

### SrMg30NiO32
Space group P4/mmm (No. 123), 64 atoms in the conventional cell
Cell: a = 8.456 Å, c = 8.449 Å
Sr ×1 at 0.5000 0.5000 0.5000
Mg ×2 at 0.5000 0.0000 0.0000
Mg ×2 at 0.5000 0.0000 0.5000
Mg ×1 at 0.0000 0.0000 0.0000
Mg ×1 at 0.0000 0.0000 0.5000
Mg ×8 at 0.5000 0.7549 0.2446
Mg ×8 at 0.0000 0.7504 0.2493
Mg ×4 at 0.7498 0.7498 0.0000
Mg ×4 at 0.7551 0.7551 0.5000
Ni ×1 at 0.5000 0.5000 0.0000
O ×4 at 0.7547 0.5000 0.0000
O ×4 at 0.7701 0.5000 0.5000
O ×4 at 0.7509 0.0000 0.0000
O ×4 at 0.7537 0.0000 0.5000
O ×8 at 0.7496 0.7496 0.2500
O ×2 at 0.5000 0.5000 0.2308
O ×4 at 0.5000 0.0000 0.2462
O ×2 at 0.0000 0.0000 0.2490
Volume 604.1 Å³ per formula unit, formation energy -4466 kcal/mol

### WO3
Space group P1 (No. 1), 100 atoms in the conventional cell
Cell: a = 11.168 Å, b = 11.658 Å, c = 12.948 Å, α = 98.16 °, β = 96.37 °, γ = 94.51 °
W: neighbours 4 to 6 O at 1.68–2.70 Å
O: neighbours 1 to 3 W at 1.68–2.70 Å
Volume 66.0 Å³ per formula unit, formation energy -187 kcal/mol

### ThUS2
Space group P4/mmm (No. 123), 4 atoms in the conventional cell
Cell: a = 3.963 Å, c = 5.606 Å
Th ×1 at 0.5000 0.5000 0.0000
U ×1 at 0.0000 0.0000 0.5000
S ×1 at 0.5000 0.5000 0.5000
S ×1 at 0.0000 0.0000 0.0000
Volume 88.0 Å³ per formula unit, formation energy -175 kcal/mol

### MgTiS2
Space group Cm (No. 8), 8 atoms in the conventional cell
Cell: a = 6.359 Å, b = 3.673 Å, c = 6.457 Å, β = 90.65 °
Mg ×2 at 0.8387 0.5000 0.4221
Ti ×2 at 0.5000 0.5000 0.9857
S ×2 at 0.8309 0.5000 0.7839
S ×2 at 0.1695 0.5000 0.2353
Volume 75.4 Å³ per formula unit, formation energy -123 kcal/mol